## AB4 in P4/mbm (No. 127): A = La, Ce, Pr, Nd, Sm, Gd, Tb, Dy, Ho, Er, Tm and Lu (computed, ±0.05 eV per atom)

compound: LaB4, CeB4, PrB4, NdB4, SmB4, GdB4, TbB4, DyB4, HoB4, ErB4, TmB4, LuB4
a (Å): 7.293, 7.185, 7.209, 7.187, 7.145, 7.118, 7.091, 7.072, 7.055, 7.041, 7.026, 7.002
c (Å): 4.164, 4.084, 4.095, 4.080, 4.049, 4.029, 4.010, 3.997, 3.986, 3.974, 3.966, 3.954
A–B distance (Å): 2.80, 2.75, 2.76, 2.76, 2.74, 2.73, 2.72, 2.71, 2.71, 2.70, 2.70, 2.69
formation energy (eV per formula unit): -3.02, -3.27, -3.23, -3.24, -3.25, -3.18, -3.20, -3.19, -3.17, -3.14, -3.05, -2.88

---

## AB4 in P4/mbm (No. 127): A = Th, U, Np and Pu (±0.07 eV/atom)

compound	a (Å)	c (Å)	A–B distance (Å)	energy of formation (eV/atom)
ThB4	7.226	4.104	2.77	-0.637
UB4	7.056	3.978	2.69	-0.558
NpB4	7.082	4.000	2.71	-0.544
PuB4	7.097	4.010	2.71	-0.589

---

## TBS3 in Pna2_1 (No. 33): T = Ce, Pr, Nd, Sm and Tb (±0.03 eV per atom)

compound,a (Å),b (Å),c (Å),energy of formation (eV per formula unit)
CeBS3,7.590,5.973,8.870,-7.64
PrBS3,7.528,5.964,8.825,-7.49
NdBS3,7.476,5.963,8.793,-7.46
SmBS3,7.339,6.017,8.734,-7.33
TbBS3,7.169,6.064,8.650,-7.26